## Relaxed crystal structure (computed, machine-learned potential, ±3 kJ/mol per atom)

### Na4MgSnSiP2O12
Space group Cc (No. 9), 252 atoms in the conventional cell
Cell: a = 15.500 Å, b = 8.945 Å, c = 21.456 Å, β = 90.02 °
Na: neighbours 6 to 8 O at 2.29–3.04 Å
Mg: neighbours 6 O at 1.93–2.20 Å
Si: neighbours 4 O at 1.58–1.66 Å
Sn: neighbours 6 O at 1.96–2.11 Å
P: neighbours 4 O at 1.50–1.56 Å
O: neighbours 0 to 1 Si at 1.58–1.66 Å, 0 to 1 Mg at 1.93–2.20 Å, 1 to 3 Na at 2.29–3.04 Å, 0 to 1 P at 1.50–1.56 Å, 0 to 1 Sn at 1.96–2.11 Å
Volume 247.9 Å³ per formula unit, formation energy −5260 kJ/mol

## Relaxed crystal structures (±0.05 eV per atom)

### ZrNbCN
Space group R3m (No. 160), 12 atoms in the conventional cell
Cell: a = 3.193 Å, c = 15.715 Å
Zr ×3 at 0.3333 0.6667 0.9184; neighbours 3 C at 2.27 Å, 3 N at 2.30 Å
Nb ×3 at 0.0000 0.0000 0.7474; neighbours 3 C at 2.21 Å, 3 N at 2.27 Å
C ×3 at 0.3333 0.6667 0.6694; neighbours 3 Nb at 2.21 Å, 3 Zr at 2.27 Å
N ×3 at 0.6667 0.3333 0.8314; neighbours 3 Nb at 2.27 Å, 3 Zr at 2.30 Å
Volume 46.2 Å³ per formula unit, formation energy -4.85 eV per formula unit
Same arrangement of atoms: ZrTiCN, TiTaCN, HfTaCN, SrEuSeS

---

### Tb2EuSe4
Space group Pnma (No. 62), 28 atoms in the conventional cell
Cell: a = 12.358 Å, b = 4.121 Å, c = 14.881 Å
Tb ×4 at 0.0706 0.2500 0.8907; neighbours 6 Se at 2.83–2.87 Å
Tb ×4 at 0.0800 0.2500 0.4005; neighbours 6 Se at 2.79–2.88 Å
Eu ×4 at 0.2569 0.7500 0.1630; neighbours 8 Se at 3.16–3.44 Å
Se ×4 at 0.4803 0.2500 0.7840; neighbours 3 Tb at 2.79–2.83 Å, 2 Eu at 3.34–3.44 Å
Se ×4 at 0.0874 0.2500 0.0807; neighbours 3 Tb at 2.83–2.87 Å, 2 Eu at 3.18 Å
Se ×4 at 0.2096 0.7500 0.8215; neighbours 3 Tb at 2.85–2.87 Å, 2 Eu at 3.16 Å
Se ×4 at 0.1352 0.7500 0.5276; neighbours 3 Tb at 2.87 Å, 2 Eu at 3.18 Å
Volume 189.5 Å³ per formula unit, formation energy -15.62 eV per formula unit

---

### Ca4La2Zr4O15
Space group P1 (No. 1), 25 atoms in the conventional cell
Cell: a = 5.771 Å, b = 5.781 Å, c = 12.199 Å, α = 76.56 °, β = 76.62 °, γ = 60.53 °
Ca ×1 at 0.6499 0.6351 0.1859; neighbours 6 O at 2.39–2.54 Å
Ca ×1 at 0.9716 0.0572 0.0010; neighbours 7 O at 2.36–2.76 Å
Ca ×1 at 0.3620 0.4743 0.7869; neighbours 6 O at 2.33–2.56 Å
Ca ×1 at 0.5147 0.4931 0.4994; neighbours 6 O at 2.24–2.31 Å
La ×1 at 0.8244 0.8036 0.5887; neighbours 9 O at 2.35–3.36 Å
La ×1 at 0.1991 0.1832 0.3994; neighbours 8 O at 2.35–3.36 Å
Zr ×1 at 0.8845 0.9161 0.2912; neighbours 6 O at 2.07–2.12 Å
Zr ×1 at 0.3057 0.3213 0.0911; neighbours 6 O at 2.05–2.18 Å
Zr ×1 at 0.6940 0.6968 0.9032; neighbours 6 O at 2.06–2.18 Å
Zr ×1 at 0.0925 0.1043 0.7104; neighbours 6 O at 2.03–2.19 Å
O ×1 at 0.1703 0.7773 0.3992; neighbours 1 Zr at 2.08 Å, 1 Ca at 2.26 Å, 3 La at 2.43–3.36 Å
O ×1 at 0.8886 0.1987 0.5771; neighbours 1 Zr at 2.04 Å, 1 Ca at 2.24 Å, 3 La at 2.46–3.36 Å
O ×1 at 0.3191 0.8901 0.8482; neighbours 2 Zr at 2.08–2.13 Å, 2 Ca at 2.37–2.56 Å
O ×1 at 0.5189 0.0806 0.2266; neighbours 2 Zr at 2.09 Å, 1 La at 2.43 Å, 1 Ca at 2.44 Å
O ×1 at 0.0874 0.4407 0.9592; neighbours 2 Zr at 2.05–2.18 Å, 2 Ca at 2.35–2.53 Å
O ×1 at 0.2359 0.3704 0.6394; neighbours 1 Zr at 2.03 Å, 2 Ca at 2.30–2.38 Å, 1 La at 2.53 Å
O ×1 at 0.9002 0.8437 0.7699; neighbours 2 Zr at 2.06–2.19 Å, 1 La at 2.43 Å, 1 Ca at 2.48 Å
O ×1 at 0.5836 0.4614 0.0411; neighbours 2 Zr at 2.05–2.09 Å, 2 Ca at 2.36–2.41 Å
O ×1 at 0.8123 0.5944 0.3695; neighbours 1 Zr at 2.07 Å, 2 Ca at 2.26–2.54 Å, 2 La at 2.35–3.21 Å
O ×1 at 0.0174 0.1913 0.1948; neighbours 2 Zr at 2.10–2.18 Å, 2 Ca at 2.39–2.76 Å, 1 La at 2.91 Å
O ×1 at 0.6221 0.1289 0.4215; neighbours 1 Zr at 2.07 Å, 1 Ca at 2.26 Å, 2 La at 2.37–2.49 Å
O ×1 at 0.4099 0.7995 0.6187; neighbours 1 Zr at 2.12 Å, 2 Ca at 2.31–2.51 Å, 2 La at 2.35–3.11 Å
O ×1 at 0.7889 0.3801 0.8117; neighbours 2 Zr at 2.07–2.14 Å, 2 Ca at 2.33–2.67 Å, 1 La at 3.25 Å
O ×1 at 0.0611 0.6879 0.1540; neighbours 2 Zr at 2.09–2.12 Å, 2 Ca at 2.41–2.47 Å
O ×1 at 0.5858 0.9701 0.0117; neighbours 2 Zr at 2.06–2.15 Å, 2 Ca at 2.48 Å
Volume 341.3 Å³ per formula unit, formation energy -90.63 eV per formula unit

---

### Ba4Cu8NdYO16
Space group Pmmm (No. 47), 30 atoms in the conventional cell
Cell: a = 3.847 Å, b = 3.861 Å, c = 27.142 Å
Ba ×2 at 0.5000 0.0000 0.1339; neighbours 10 O at 2.74–2.96 Å
Ba ×2 at 0.5000 0.5000 0.6366; neighbours 10 O at 2.74–2.95 Å
Nd ×1 at 0.5000 0.5000 0.5000; neighbours 8 O at 2.43 Å
Y ×1 at 0.5000 0.0000 0.0000; neighbours 8 O at 2.39 Å
Cu ×2 at 0.0000 0.5000 0.0609; neighbours 5 O at 1.94–2.28 Å
Cu ×2 at 0.0000 0.0000 0.5640; neighbours 5 O at 1.94–2.25 Å
Cu ×2 at 0.0000 0.5000 0.2120; neighbours 4 O at 1.83–1.94 Å
Cu ×2 at 0.0000 0.0000 0.7141; neighbours 4 O at 1.83–1.94 Å
O ×2 at 0.0000 0.0000 0.2169; neighbours 3 Cu at 1.87–1.94 Å, 2 Ba at 2.96 Å
O ×2 at 0.0000 0.5000 0.7190; neighbours 3 Cu at 1.87–1.94 Å, 2 Ba at 2.95 Å
O ×2 at 0.0000 0.0000 0.0521; neighbours 2 Cu at 1.95 Å, 2 Y at 2.39 Å, 2 Ba at 2.94 Å
O ×2 at 0.0000 0.5000 0.5549; neighbours 2 Cu at 1.95 Å, 2 Nd at 2.43 Å, 2 Ba at 2.94 Å
O ×2 at 0.0000 0.5000 0.1447; neighbours 2 Cu at 1.83–2.28 Å, 4 Ba at 2.74 Å
O ×2 at 0.0000 0.0000 0.6468; neighbours 2 Cu at 1.83–2.25 Å, 4 Ba at 2.74 Å
O ×2 at 0.5000 0.5000 0.0522; neighbours 2 Cu at 1.94 Å, 2 Y at 2.40 Å, 2 Ba at 2.94 Å
O ×2 at 0.5000 0.0000 0.5551; neighbours 2 Cu at 1.94 Å, 2 Nd at 2.44 Å, 2 Ba at 2.94 Å
Volume 403.2 Å³ per formula unit, formation energy -58.06 eV per formula unit

---

### Li5Co3O8
Space group P2/m (No. 10), 16 atoms in the conventional cell
Cell: a = 4.852 Å, b = 2.808 Å, c = 9.449 Å, β = 101.07 °
Li ×2 at 0.2683 0.0000 0.2586; neighbours 6 O at 2.05–2.15 Å
Li ×2 at 0.2402 0.5000 0.7469; neighbours 6 O at 1.95–2.11 Å
Li ×1 at 0.5000 0.5000 0.5000; neighbours 6 O at 1.95–2.03 Å
Co ×1 at 0.5000 0.0000 0.0000; neighbours 6 O at 1.91 Å
Co ×1 at 0.0000 0.0000 0.5000; neighbours 6 O at 1.78–1.91 Å
Co ×1 at 0.0000 0.5000 0.0000; neighbours 6 O at 1.90 Å
O ×2 at 0.1256 0.0000 0.8919; neighbours 3 Co at 1.90 Å, 3 Li at 2.11–2.15 Å
O ×2 at 0.1173 0.5000 0.3879; neighbours 2 Co at 1.91 Å, 4 Li at 1.95–2.08 Å
O ×2 at 0.6632 0.0000 0.3844; neighbours 1 Co at 1.78 Å, 5 Li at 1.99–2.05 Å
O ×2 at 0.6259 0.5000 0.8903; neighbours 3 Co at 1.91 Å, 3 Li at 2.09–2.12 Å
Volume 126.3 Å³ per formula unit, formation energy -27.14 eV per formula unit

---

### Cs3YCl6
Space group Fm-3m (No. 225), 40 atoms in the conventional cell
Cell: a = 11.586 Å
Cs ×8 at 0.7500 0.2500 0.2500; neighbours 12 Cl at 4.11 Å
Cs ×4 at 0.5000 0.5000 0.5000; neighbours 6 Cl at 3.19 Å
Y ×4 at 0.0000 0.5000 0.5000; neighbours 6 Cl at 2.61 Å
Cl ×24 at 0.7250 0.0000 0.5000; neighbours 1 Y at 2.61 Å, 5 Cs at 3.19–4.11 Å
Volume 388.8 Å³ per formula unit, formation energy -24.56 eV per formula unit
Same arrangement of atoms: Rb3SmCl6, K3SbF6, Cs3HoCl6, Cs3InBr6